## La3T2N6 (I4/mmm), T = V, Nb and Ta (computed, ±1.2 kcal/mol per atom)

| compound | a (Å) | c (Å) | volume per formula unit (Å³) | T–N distance (Å) | formation energy from the elements (kcal/mol) |
| --- | --- | --- | --- | --- | --- |
| La3V2N6 | 3.890 | 19.909 | 150.6 | 1.80 | -338 |
| La3Nb2N6 | 4.059 | 20.066 | 165.3 | 1.94 | -354 |
| La3Ta2N6 | 4.055 | 20.114 | 165.3 | 1.95 | -378 |

* * *

## La3XSb5 (P6_3/mcm), X = Ti, Zr and Hf (±0.05 eV/atom)

compound: La3TiSb5, La3ZrSb5, La3HfSb5
a (Å): 9.505, 9.564, 9.561
c (Å): 6.228, 6.315, 6.294
volume per formula unit (Å³): 243.6, 250.1, 249.1
X–Sb distance (Å): 2.84, 2.94, 2.93
formation energy from the elements (eV/atom): −1.153, −1.221, −1.195

* * *

## E3TlC (Pm-3m), E = La, Nd, Sm, Tb and Lu (±5 kJ/mol per atom)

- La3TlC: a 5.207 Å, volume per formula unit 141.2 Å³, energy of formation −176 kJ/mol
- Nd3TlC: a 5.040 Å, volume per formula unit 128.1 Å³, energy of formation −233 kJ/mol
- Sm3TlC: a 4.975 Å, volume per formula unit 123.2 Å³, energy of formation −251 kJ/mol
- Tb3TlC: a 4.894 Å, volume per formula unit 117.2 Å³, energy of formation −293 kJ/mol
- Lu3TlC: a 4.744 Å, volume per formula unit 106.7 Å³, energy of formation −332 kJ/mol

* * *

## M3Zn22 (I4_1/amd), M = La, Pr, Nd and Sm (±0.05 eV per atom)

compound  a (Å)  c (Å)   M–Zn distance (Å)  energy of formation (eV per formula unit)
La3Zn22   8.920  21.350  3.13               -7.43
Pr3Zn22   8.851  21.184  3.09               -7.40
Nd3Zn22   8.833  21.141  3.08               -7.29
Sm3Zn22   8.804  21.075  3.06               -7.06

* * *

## Q3Zr (P6_3/mmc), Q = La, Pr, Nd and Pm (±1.2 kcal/mol per atom)

compound,a (Å),c (Å),volume per formula unit (Å³),shortest distance from Q (Å),formation energy from the elements (kcal/mol)
La3Zr,7.253,5.793,132.0,3.47,16
Pr3Zr,7.062,5.660,122.2,3.40,13
Nd3Zr,7.056,5.604,120.8,3.41,12
Pm3Zr,7.021,5.593,119.4,3.40,11

* * *

## La4TCd (F-43m), T = Ni, Pd and Pt (±0.05 eV per atom)

- La4NiCd: a 14.144 Å, volume per formula unit 176.8 Å³, formation energy -1.34 eV per formula unit
- La4PdCd: a 14.316 Å, volume per formula unit 183.4 Å³, formation energy -2.29 eV per formula unit
- La4PtCd: a 14.316 Å, volume per formula unit 183.4 Å³, formation energy -3.00 eV per formula unit